# Mixtures of solids and their lowest-energy products at 0 K (computed)

LiF + In: no products of lower energy found

TiI4 + LiI: no products of lower energy found

BaCl2 + Tm: no products of lower energy found

PdO + HfO2: no products of lower energy found

---

PdS2 + WS2: no products of lower energy found
GeI2 + Ba → Ge + BaI2   -124 ± 1.8 kcal/mol
CdO + BeO: no products of lower energy found
Ga2O3 + Pb: no products of lower energy found
PtCl2 + 2 Na → Pt + 2 NaCl   -166 ± 2 kcal/mol
RuCl3 + BaCl2: no products of lower energy found
Ac2O3 + Ga2O3 → 2 AcGaO3   -29 ± 4 kcal/mol
YbF3 + ScF3: no products of lower energy found

---

2 IrBr3 + 3 SnBr2 -> 2 Ir + 3 SnBr4
Formation energies (kJ/mol): IrBr3 -143; SnBr2 -242; Ir 0; SnBr4 -371.
ΔE = 2×(0) + 3×(-371) − 2×(-143) − 3×(-242) = -101 ± 30 kJ/mol

5 CoO + 2 Nb -> 5 Co + Nb2O5
Formation energies (kJ/mol): CoO -232.4; Nb 0.0; Co 0.0; Nb2O5 -1918.8.
ΔE = 5×(0.0) + 1×(-1918.8) − 5×(-232.4) − 2×(0.0) ≈ -757 ± 20 kJ/mol

TlCl3 + LaCl3: no products of lower energy found

BiBr3 + 3 K -> Bi + 3 KBr
Formation energies (kJ/mol): BiBr3 -261; K 0; Bi 0; KBr -387.
ΔE = 1×(0) + 3×(-387) − 1×(-261) − 3×(0) = -900 ± 13 kJ/mol

---

IrI3 + DyI3: no products of lower energy found
HgI2 + BiI3: no products of lower energy found
KF + XeF2: no products of lower energy found
LaBr3 + Cu: no products of lower energy found
BaCl2 + MnCl2: no products of lower energy found
SiS2 + 2 PbS2 -> 2 S + Pb2SiS4   -0.34 ± 0.3 eV
HfI4 + Hg: no products of lower energy found
2 As2S3 + 3 Zr -> 4 As + 3 ZrS2   -13.85 ± 0.4 eV
Pm2Se3 + Er -> ErSe + 2 PmSe   -1.55 ± 0.2 eV
4 Ce2Se3 + 6 Ti -> Ce3Se4 + 5 CeSe + 3 Ti2Se   -0.88 ± 1 eV

---

BeS + Yb2S3: no products of lower energy found
CeF4 + 3 NaF = Na3CeF7   −23 ± 8 kJ/mol
BeF2 + Mn: no products of lower energy found
ReS2 + Ag2S: no products of lower energy found
6 ReSe2 + 3 Rb2Se = Rb2Se3 + 2 Rb2Re3Se6   −216 ± 80 kJ/mol
3 NiSe + 2 Cr = 3 Ni + Cr2Se3   −114 ± 30 kJ/mol
PdBr2 + 2 K = Pd + 2 KBr   −662 ± 10 kJ/mol
2 RhBr3 + 3 Zn = 2 Rh + 3 ZnBr2   −559 ± 20 kJ/mol

---

HgBr2 + TaBr5: no products of lower energy found

Ac2O3 + Pt: no products of lower energy found

CdF2 + SmF3: no products of lower energy found

LaCl3 + 3 Rb ⟶ La + 3 RbCl
Formation energies (eV): LaCl3 -11.15; Rb 0.00; La 0.00; RbCl -4.52.
ΔE = 1×(0.00) + 3×(-4.52) − 1×(-11.15) − 3×(0.00) = -2.41 ± 0.14 eV

MgO + MoO3 ⟶ MgMoO4
Formation energies (eV): MgO -6.26; MoO3 -7.80; MgMoO4 -14.63.
ΔE = 1×(-14.63) − 1×(-6.26) − 1×(-7.80) = -0.57 ± 0.1 eV

CdTe + Li2Te: no products of lower energy found